Mixtures of solids and their lowest-energy products at 0 K (calculated)

2 PdF2 + Tc → 2 Pd + TcF4   -260 ± 13 kJ/mol
Mg3N2 + TbN: no products of lower energy found
3 AgCl + La → 3 Ag + LaCl3   -693 ± 13 kJ/mol
Y2O3 + HfO2: no products of lower energy found
Al2S3 + Ir: no products of lower energy found
27 PtTe + 9 PdTe2 → Pd9Te4 + 13 Pt2Te3 + PtTe2   -311 ± 120 kJ/mol

* * *

PdF4 + 4 Ag -> Pd + 4 AgF   -2.79 ± 0.18 eV
HfO2 + Re: no products of lower energy found
3 MgI2 + 3 Dy -> 2 DyI3 + Mg3Dy   -1.02 ± 0.2 eV
15 SnCl4 + 12 Nb -> Sn + 4 Nb3Cl8 + 14 SnCl2   -30.26 ± 0.8 eV
2 ZnF2 + Hf -> 2 Zn + HfF4   -4.10 ± 0.14 eV
GeCl4 + PtCl2: no products of lower energy found
ReO2 + Tl: no products of lower energy found
Y2Se3 + HgSe: no products of lower energy found

* * *

Relaxed crystal structures (±1.5 kcal/mol per atom)

TmPdGa
Space group Pnma (No. 62), 12 atoms in the conventional cell
Cell: a = 6.761 Å, b = 4.386 Å, c = 7.540 Å
Tm ×4 at 0.9842 0.7500 0.3014
Ga ×4 at 0.3241 0.7500 0.5754
Pd ×4 at 0.2206 0.7500 0.9023
Volume 55.9 Å³ per formula unit, formation energy -68 kcal/mol

UPdGa
Space group P-62m (No. 189), 9 atoms in the conventional cell
Cell: a = 6.943 Å, c = 4.138 Å
U ×3 at 0.0000 0.4256 0.5000
Ga ×3 at 0.0000 0.7608 0.0000
Pd ×2 at 0.3333 0.6667 0.0000
Pd ×1 at 0.0000 0.0000 0.5000
Volume 57.6 Å³ per formula unit, formation energy -41 kcal/mol
Same arrangement of atoms: UIrAl, ThPtGa

UPd2Ga3
Space group P6/mmm (No. 191), 6 atoms in the conventional cell
Cell: a = 5.313 Å, c = 4.210 Å
U ×1 at 0.0000 0.0000 0.0000
Ga ×3 at 0.0000 0.5000 0.5000
Pd ×2 at 0.6667 0.3333 0.0000
Volume 102.9 Å³ per formula unit, formation energy -89 kcal/mol
Same arrangement of atoms: HoCo3Cu2, EuAg2Al3, LaMn2Ni3, NpPd2Al3

* * *

Isostructural GPdGa, G = Ce, Pr, Nd, Sm, Tb, Dy, Ho, Er, Tm and Lu, Pnma (No. 62) (±0.05 eV/atom)

| compound | a (Å) | b (Å) | c (Å) | volume per formula unit (Å³) | G–Pd distance (Å) | energy of formation (eV/atom) |
| --- | --- | --- | --- | --- | --- | --- |
| CePdGa | 7.054 | 4.507 | 7.663 | 60.9 | 2.89 | -0.923 |
| PrPdGa | 7.087 | 4.521 | 7.648 | 61.3 | 2.90 | -0.927 |
| NdPdGa | 7.048 | 4.506 | 7.627 | 60.5 | 2.89 | -0.931 |
| SmPdGa | 6.986 | 4.466 | 7.611 | 59.4 | 2.89 | -0.946 |
| TbPdGa | 6.901 | 4.426 | 7.571 | 57.8 | 2.88 | -0.962 |
| DyPdGa | 6.858 | 4.412 | 7.564 | 57.2 | 2.88 | -0.974 |
| HoPdGa | 6.808 | 4.405 | 7.561 | 56.7 | 2.87 | -0.982 |
| ErPdGa | 6.786 | 4.394 | 7.544 | 56.2 | 2.86 | -0.984 |
| TmPdGa | 6.761 | 4.386 | 7.540 | 55.9 | 2.86 | -0.978 |
| LuPdGa | 6.703 | 4.368 | 7.527 | 55.1 | 2.84 | -0.956 |

* * *

Isostructural T2PdGa12, T = Ce, Pr, Nd and Sm, P4/nbm (No. 125) (±1.2 kcal/mol per atom)

compound,a (Å),c (Å),volume per formula unit (Å³),T–Ga distance (Å),formation energy (kcal/mol)
Ce2PdGa12,6.063,15.389,282.9,3.17,−182
Pr2PdGa12,6.045,15.427,281.8,3.16,−182
Nd2PdGa12,6.037,15.397,280.5,3.15,−179
Sm2PdGa12,6.017,15.391,278.6,3.14,−174

* * *

Pd3Ga polymorphs (±7 meV/atom)

1) Pm-3m, 57.2 Å³ per formula unit, relative energy 2 meV/atom; a = 3.854 Å
   Ga (0.000, 0.000, 0.000): 12 Pd at 2.72 Å
   Pd (0.000, 0.500, 0.500): 8 Pd at 2.72 Å, 4 Ga at 2.72 Å
2) Fm-3m, 57.3 Å³ per formula unit, relative energy 3 meV/atom; a = 6.121 Å
   Ga (0.500, 0.000, 0.000): 14 Pd at 2.65–3.06 Å
   Pd (0.750, 0.750, 0.750): 10 Pd at 2.65–3.06 Å, 4 Ga at 2.65 Å
   Pd (0.000, 0.000, 0.000): 8 Pd at 2.65 Å, 6 Ga at 3.06 Å
3) P6_3/mmc, 57.3 Å³ per formula unit, relative energy 0 meV/atom; a = 5.505 Å, c = 4.367 Å
   Ga (0.667, 0.333, 0.250): 12 Pd at 2.69–2.75 Å
   Pd (0.337, 0.168, 0.750): 4 Ga at 2.69–2.75 Å, 8 Pd at 2.71–2.78 Å

* * *

PdGa polymorphs (±0.3 kcal/mol)

1) Pm-3m, 28.5 Å³ per formula unit, relative energy 4.1 kcal/mol; a = 3.055 Å
   Ga (0.000, 0.000, 0.000): 8 Pd at 2.65 Å
   Pd (0.500, 0.500, 0.500): 8 Ga at 2.65 Å, 6 Pd at 3.06 Å
2) R-3m, 29.4 Å³ per formula unit, relative energy 7.0 kcal/mol; a = 2.921 Å, c = 11.926 Å
   Ga (0.333, 0.667, 0.667): 6 Pd at 2.61 Å, 6 Ga at 2.92 Å
   Pd (0.000, 0.000, 0.500): 6 Ga at 2.61 Å, 6 Pd at 2.92 Å
3) P2_13, 28.8 Å³ per formula unit, relative energy 0.0 kcal/mol; a = 4.868 Å
   Ga (0.157, 0.657, 0.843): 7 Pd at 2.53–2.69 Å, 6 Ga at 3.01 Å
   Pd (0.857, 0.357, 0.143): 7 Ga at 2.53–2.69 Å, 6 Pd at 2.99 Å

* * *

Mg2PdGa polymorphs (±7 meV/atom)

a) Amm2, 67.4 Å³ per formula unit, energy above the lowest 0 meV/atom
   Mg: 4 Ga at 2.80–2.84 Å, 4 Pd at 2.82 Å, 5 Mg at 3.03–3.16 Å
   Ga: 1 Pd at 2.64 Å, 8 Mg at 2.80–2.84 Å
   Pd: 1 Ga at 2.64 Å, 8 Mg at 2.82 Å, 2 Pd at 3.11 Å

b) Fm-3m, 66.8 Å³ per formula unit, energy above the lowest 22 meV/atom
   Mg: 4 Pd at 2.79 Å, 4 Ga at 2.79 Å, 6 Mg at 3.22 Å
   Ga: 8 Mg at 2.79 Å, 6 Pd at 3.22 Å
   Pd: 8 Mg at 2.79 Å, 6 Ga at 3.22 Å